Crystal structures of ZrTi2O (calculated, ±7 meV/atom)

1) Cmmm, 60.0 Å³ per formula unit, relative energy 113 meV/atom
   Zr: 4 O at 2.36 Å, 2 Zr at 3.03 Å, 4 Ti at 3.12 Å
   Zr: 2 Zr at 3.03 Å, 12 Ti at 3.11–3.16 Å
   Ti: 2 O at 2.08 Å, 5 Ti at 2.65–3.05 Å, 4 Zr at 3.11–3.16 Å
   O: 4 Ti at 2.08 Å, 2 Zr at 2.36 Å
2) Cmmm, 58.9 Å³ per formula unit, relative energy 0 meV/atom
   Zr: 2 O at 2.33 Å
   Ti: 2 O at 2.08 Å, 3 Ti at 2.68–2.86 Å
   O: 4 Ti at 2.08 Å, 2 Zr at 2.33 Å
3) P6/mmm, 62.0 Å³ per formula unit, relative energy 405 meV/atom
   Zr: 12 Ti at 3.03 Å, 2 Zr at 3.33 Å
   Zr: 6 O at 2.67 Å, 12 Ti at 3.28 Å, 2 Zr at 3.33 Å
   Ti: 1 O at 1.90 Å, 4 Ti at 2.67–2.86 Å, 6 Zr at 3.03–3.28 Å
   O: 2 Ti at 1.90 Å, 3 Zr at 2.67 Å

---

Crystal structures of ZrTiO4

a) P1, 64.9 Å³ per formula unit, relative energy 0 meV/atom; a = 4.884 Å, b = 5.350 Å, c = 9.969 Å, α = 94.4 °, β = 92.6 °, γ = 91.0 °
   Zr: 7 to 8 O at 2.00–2.95 Å
   Ti: 6 O at 1.81–2.34 Å
   O: 0 to 3 Ti at 1.81–2.34 Å, 0 to 3 Zr at 2.00–2.95 Å

b) P2_12_12, 67.3 Å³ per formula unit, relative energy 36 meV/atom; a = 4.713 Å, b = 5.080 Å, c = 5.622 Å
   Zr: 6 O at 2.02–2.20 Å
   Ti: 6 O at 1.88–2.05 Å
   O: 1 to 2 Ti at 1.88–2.05 Å, 1 to 2 Zr at 2.02–2.20 Å

---

Crystal structures of ZrU4O10 (±10 kJ/mol)

a) C2/m, 193.3 Å³ per formula unit, energy above the lowest 11.8 kJ/mol; a = 30.996 Å, b = 3.804 Å, c = 6.574 Å, β = 93.9 °
   Zr: 8 O at 2.22–2.29 Å
   U: 8 O at 2.29–2.40 Å
   O: 0 to 2 Zr at 2.22–2.29 Å, 2 to 4 U at 2.29–2.40 Å
b) P1, 193.4 Å³ per formula unit, energy above the lowest 11.8 kJ/mol; a = 3.804 Å, b = 6.573 Å, c = 15.619 Å, α = 93.9 °, β = 97.0 °, γ = 90.0 °
   Zr: 8 O at 2.22–2.30 Å
   U: 8 O at 2.29–2.40 Å
   O: 0 to 2 Zr at 2.22–2.30 Å, 2 to 4 U at 2.29–2.40 Å
c) R-3m, 193.4 Å³ per formula unit, energy above the lowest 0.0 kJ/mol; a = 3.806 Å, c = 46.250 Å
   Zr: 8 O at 2.13–2.29 Å
   U: 8 O at 2.31–2.39 Å
   O: 0 to 3 Zr at 2.13–2.29 Å, 1 to 4 U at 2.31–2.39 Å

---

Crystal structures of ZrUN2 (±0.6 kcal/mol)

A) R-3m, 52.1 Å³ per formula unit, energy above the lowest 0.0 kcal/mol
   Zr: 6 N at 2.28 Å
   U: 6 N at 2.43 Å
   N: 3 Zr at 2.28 Å, 3 U at 2.43 Å

B) I4_1/amd, 52.4 Å³ per formula unit, energy above the lowest 3.5 kcal/mol
   Zr: 6 N at 2.32–2.36 Å
   U: 6 N at 2.36–2.40 Å
   N: 3 Zr at 2.32–2.36 Å, 3 U at 2.36–2.40 Å